## Crystal structures (calculated, ±0.05 eV per atom)

### Mn2SiS4
Space group Pnma (No. 62), 28 atoms in the conventional cell
Cell: a = 12.658 Å, b = 7.407 Å, c = 5.917 Å
Mn ×4 at 0.2703 0.7500 0.5098
Mn ×4 at 0.5000 0.5000 0.0000
Si ×4 at 0.9096 0.2500 0.9081
S ×8 at 0.1671 0.5245 0.2457
S ×4 at 0.5929 0.7500 0.7626
S ×4 at 0.4354 0.7500 0.2639
Volume 138.7 Å³ per formula unit, formation energy -7.24 eV per formula unit

### Rh2NiSn
Space group Fm-3m (No. 225), 16 atoms in the conventional cell
Cell: a = 6.111 Å
Ni ×4 at 0.0000 0.0000 0.0000
Sn ×4 at 0.0000 0.5000 0.0000
Rh ×8 at 0.2500 0.7500 0.2500
Volume 57.0 Å³ per formula unit, formation energy -1.35 eV per formula unit

---

## Polymorphs of Mn5Si3 (±1.2 kcal/mol)

a) P-1, 104.8 Å³ per formula unit, energy above the lowest 35.4 kcal/mol
   Mn: 5 Si at 2.37–2.48 Å, 8 Mn at 2.40–3.02 Å
   Mn: 5 Si at 2.36–2.42 Å, 8 Mn at 2.40–3.01 Å
   Mn: 5 Si at 2.41–2.71 Å, 11 Mn at 2.94–3.63 Å
   Mn: 5 Si at 2.41–2.59 Å, 10 Mn at 2.66–3.64 Å
   Mn: 4 Si at 2.38–2.54 Å, 11 Mn at 2.67–3.55 Å
   Si: 9 Mn at 2.40–2.71 Å
   Si: 8 Mn at 2.36–2.54 Å, 1 Si at 2.38 Å
   Si: 2 Si at 2.38–2.64 Å, 7 Mn at 2.38–2.59 Å
b) P6_3/mcm, 100.6 Å³ per formula unit, energy above the lowest 0.0 kcal/mol
   Mn: 5 Si at 2.42–2.65 Å, 10 Mn at 2.90–2.95 Å
   Mn: 8 Mn at 2.41–2.95 Å, 6 Si at 2.44 Å
   Si: 9 Mn at 2.42–2.65 Å

---

## Polymorphs of Li3Mn2Si2O8 (±10 kJ/mol)

a) P1, 168.2 Å³ per formula unit, relative energy 35.1 kJ/mol
   Li: 4 O at 1.83–2.22 Å
   Mn: 4 O at 1.83–2.06 Å
   Si: 4 O at 1.59–1.67 Å
   O: 1 Si at 1.59–1.67 Å, 1 to 2 Li at 1.83–2.22 Å, 1 Mn at 1.83–2.06 Å
b) P1, 165.1 Å³ per formula unit, relative energy 9.7 kJ/mol
   Li: 4 O at 1.85–2.40 Å
   Mn: 4 to 5 O at 1.86–2.18 Å
   Si: 4 O at 1.60–1.68 Å
   O: 1 Si at 1.60–1.68 Å, 1 to 2 Li at 1.85–2.40 Å, 1 to 2 Mn at 1.86–2.18 Å
c) P2_1, 165.2 Å³ per formula unit, relative energy 0.0 kJ/mol
   Li: 4 O at 1.84–2.34 Å
   Mn: 5 O at 1.86–2.57 Å
   Si: 4 O at 1.60–1.66 Å
   O: 1 Si at 1.60–1.66 Å, 1 to 2 Li at 1.84–2.34 Å, 1 to 2 Mn at 1.86–2.57 Å
d) P1, 165.2 Å³ per formula unit, relative energy 26.9 kJ/mol
   Li: 4 O at 1.85–2.07 Å
   Mn: 4 O at 1.83–2.09 Å
   Si: 4 O at 1.60–1.67 Å
   O: 1 Si at 1.60–1.67 Å, 1 Mn at 1.83–2.09 Å, 1 to 2 Li at 1.85–2.07 Å

---

## M2Mn3Si5, M = Dy, Ho, Er, Tm and Lu, space group P4/mnc (No. 128) (±5 kJ/mol per atom)

Dy2Mn3Si5: a 10.549 Å; c 5.419 Å; M–Si distance 2.77 Å; formation energy from the elements -593 kJ/mol. Ho2Mn3Si5: a 10.531 Å; c 5.403 Å; M–Si distance 2.76 Å; formation energy from the elements -593 kJ/mol. Er2Mn3Si5: a 10.511 Å; c 5.384 Å; M–Si distance 2.75 Å; formation energy from the elements -593 kJ/mol. Tm2Mn3Si5: a 10.496 Å; c 5.368 Å; M–Si distance 2.75 Å; formation energy from the elements -584 kJ/mol. Lu2Mn3Si5: a 10.469 Å; c 5.334 Å; M–Si distance 2.74 Å; formation energy from the elements -576 kJ/mol.

---

## Crystal structures (±3 kJ/mol per atom)

### Mn7SiO12
Space group Cc (No. 9), 160 atoms in the conventional cell
Cell: a = 13.043 Å, b = 19.106 Å, c = 9.000 Å, β = 132.66 °
Mn ×4 at 0.2744 0.4971 0.5336
Mn ×4 at 0.2620 0.3554 0.8135
Mn ×4 at 0.9712 0.2610 0.4890
Mn ×4 at 0.5264 0.4928 0.5629
Mn ×4 at 0.0121 0.4978 0.0168
Mn ×4 at 0.4878 0.3823 0.2274
Mn ×4 at 0.7315 0.2505 0.9842
Mn ×4 at 0.0083 0.6252 0.7666
Mn ×4 at 0.7590 0.4983 0.0323
Mn ×4 at 0.7437 0.6339 0.2420
Mn ×4 at 0.0050 0.2567 0.9821
Mn ×4 at 0.7540 0.3855 0.2581
Mn ×4 at 0.7369 0.7397 0.9912
Mn ×4 at 0.2414 0.6242 0.7410
Si ×4 at 0.4685 0.6507 0.2155
Si ×4 at 0.9993 0.3933 0.7459
O ×4 at 0.1212 0.5437 0.4700
O ×4 at 0.8931 0.6687 0.0432
O ×4 at 0.8769 0.6927 0.7258
O ×4 at 0.6433 0.4318 0.3348
O ×4 at 0.5400 0.6858 0.4406
O ×4 at 0.1045 0.5937 0.1923
O ×4 at 0.3779 0.5654 0.4724
O ×4 at 0.4299 0.5676 0.1242
O ×4 at 0.0955 0.3252 0.9399
O ×4 at 0.6438 0.6699 0.3097
O ×4 at 0.4010 0.6960 0.0055
O ×4 at 0.3841 0.4460 0.2734
O ×4 at 0.3843 0.6972 0.5644
O ×4 at 0.8185 0.7208 0.2516
O ×4 at 0.0988 0.6950 0.7441
O ×4 at 0.1278 0.5585 0.7798
O ×4 at 0.6951 0.4496 0.7699
O ×4 at 0.5941 0.3202 0.4469
O ×4 at 0.8929 0.4116 0.7936
O ×4 at 0.2968 0.6629 0.1328
O ×4 at 0.1643 0.2678 0.7333
O ×4 at 0.9035 0.5374 0.0592
O ×4 at 0.6248 0.4551 0.0191
O ×4 at 0.9061 0.5583 0.7711
Volume 206.2 Å³ per formula unit, formation energy -3989 kJ/mol

### MnSiO3
Space group P1 (No. 1), 50 atoms in the conventional cell
Cell: a = 6.595 Å, b = 8.473 Å, c = 12.794 Å, α = 106.60 °, β = 96.82 °, γ = 102.33 °
Mn ×1 at 0.0775 0.1218 0.2710
Mn ×1 at 0.2249 0.7985 0.1030
Mn ×1 at 0.7910 0.2089 0.8943
Mn ×1 at 0.4322 0.1438 0.5868
Mn ×1 at 0.2263 0.4431 0.6416
Mn ×1 at 0.7023 0.8683 0.4515
Mn ×1 at 0.7685 0.5532 0.3513
Mn ×1 at 0.9696 0.9990 0.0136
Mn ×1 at 0.8965 0.8871 0.7463
Mn ×1 at 0.4339 0.9844 0.9539
Si ×1 at 0.2456 0.4046 0.0523
Si ×1 at 0.4128 0.5974 0.8950
Si ×1 at 0.8166 0.2260 0.4783
Si ×1 at 0.1573 0.7782 0.5301
Si ×1 at 0.7338 0.4680 0.5966
Si ×1 at 0.7579 0.5901 0.9439
Si ×1 at 0.1885 0.1985 0.8046
Si ×1 at 0.2736 0.5510 0.4077
Si ×1 at 0.8304 0.7957 0.1899
Si ×1 at 0.5937 0.3970 0.1002
O ×1 at 0.2405 0.0184 0.0899
O ×1 at 0.2272 0.0380 0.8397
O ×1 at 0.3974 0.7574 0.9965
O ×1 at 0.1843 0.3685 0.3226
O ×1 at 0.4889 0.3690 0.5843
O ×1 at 0.6961 0.3756 0.2094
O ×1 at 0.8214 0.4234 0.8813
O ×1 at 0.0885 0.8500 0.2242
O ×1 at 0.7983 0.9534 0.1472
O ×1 at 0.0504 0.2380 0.0242
O ×1 at 0.9799 0.1354 0.4249
O ×1 at 0.2724 0.3974 0.9091
O ×1 at 0.9453 0.7592 0.9676
O ×1 at 0.7639 0.4030 0.4603
O ×1 at 0.3173 0.6196 0.7842
O ×1 at 0.7373 0.5939 0.0832
O ×1 at 0.5977 0.0868 0.4736
O ×1 at 0.9506 0.8358 0.5585
O ×1 at 0.9317 0.1507 0.7726
O ×1 at 0.6010 0.2458 0.9907
O ×1 at 0.8061 0.6439 0.6866
O ×1 at 0.7413 0.9795 0.8966
O ×1 at 0.3746 0.9239 0.5863
O ×1 at 0.1886 0.5765 0.1072
O ×1 at 0.2102 0.5951 0.5400
O ×1 at 0.1316 0.6905 0.3923
O ×1 at 0.5227 0.6299 0.4289
O ×1 at 0.8868 0.3367 0.6152
O ×1 at 0.7229 0.7588 0.2880
O ×1 at 0.2924 0.2315 0.7029
Volume 65.7 Å³ per formula unit, formation energy -1152 kJ/mol

### MnSi2O6
Space group C2/c (No. 15), 36 atoms in the conventional cell
Cell: a = 9.332 Å, b = 8.406 Å, c = 5.242 Å, β = 110.49 °
Mn ×4 at 0.5000 0.4076 0.2500
Si ×8 at 0.3021 0.0898 0.2516
O ×8 at 0.3607 0.9954 0.0421
O ×8 at 0.3595 0.2714 0.2859
O ×8 at 0.1121 0.9219 0.6354
Volume 96.3 Å³ per formula unit, formation energy -2278 kJ/mol

### MnSiO3
Space group C2/c (No. 15), 40 atoms in the conventional cell
Cell: a = 9.983 Å, b = 9.051 Å, c = 5.381 Å, β = 110.01 °
Mn ×4 at 0.0000 0.2681 0.7500
Mn ×4 at 0.5000 0.4020 0.7500
Si ×8 at 0.2943 0.9118 0.2787
O ×8 at 0.3508 0.9986 0.5673
O ×8 at 0.8729 0.2560 0.3514
O ×8 at 0.1224 0.9073 0.1641
Volume 57.1 Å³ per formula unit, formation energy -1342 kJ/mol

### Mn8Si6O25
Space group P-1 (No. 2), 78 atoms in the conventional cell
Cell: a = 7.501 Å, b = 12.246 Å, c = 12.277 Å, α = 60.94 °, β = 89.26 °, γ = 89.00 °
Mn ×1 at 0.0000 0.0000 0.0000
Mn ×2 at 0.0082 0.7652 0.9958
Mn ×2 at 0.0033 0.9990 0.2334
Mn ×2 at 0.9955 0.2418 0.7562
Mn ×1 at 0.0000 0.5000 0.0000
Mn ×1 at 0.0000 0.0000 0.5000
Mn ×1 at 0.0000 0.5000 0.5000
Mn ×2 at 0.0584 0.4967 0.2510
Mn ×2 at 0.0251 0.2570 0.2472
Mn ×2 at 0.0184 0.2583 0.4940
Si ×2 at 0.6438 0.6040 0.0748
Si ×2 at 0.6510 0.0790 0.3381
Si ×2 at 0.6288 0.3364 0.5352
Si ×2 at 0.6440 0.0774 0.5846
Si ×2 at 0.6379 0.6021 0.3202
Si ×2 at 0.6303 0.3316 0.1228
O ×2 at 0.5165 0.6891 0.9593
O ×2 at 0.5066 0.9982 0.3123
O ×2 at 0.4926 0.3132 0.6462
O ×2 at 0.5954 0.4608 0.1225
O ×2 at 0.6561 0.0297 0.4846
O ×2 at 0.5804 0.4603 0.4093
O ×2 at 0.5975 0.6428 0.1784
O ×2 at 0.5970 0.2233 0.2635
O ×2 at 0.5957 0.2224 0.5092
O ×2 at 0.8606 0.6132 0.0519
O ×2 at 0.8611 0.0647 0.3173
O ×2 at 0.8403 0.3360 0.5680
O ×2 at 0.8500 0.0584 0.6255
O ×2 at 0.8530 0.6100 0.3362
O ×2 at 0.8392 0.3244 0.0847
O ×2 at 0.8752 0.8468 0.0605
O ×2 at 0.8693 0.0777 0.0822
O ×2 at 0.8767 0.0797 0.8442
O ×2 at 0.1150 0.6745 0.1597
O ×2 at 0.1083 0.1630 0.1612
O ×2 at 0.1035 0.1636 0.6697
O ×2 at 0.1312 0.4298 0.1443
O ×2 at 0.1000 0.1577 0.4229
O ×2 at 0.1367 0.4372 0.4172
O ×2 at 0.9228 0.3464 0.3260
Volume 492.8 Å³ per formula unit, formation energy -9072 kJ/mol

### MnSiO3
Space group P-1 (No. 2), 70 atoms in the conventional cell
Cell: a = 6.684 Å, b = 7.572 Å, c = 15.919 Å, α = 91.83 °, β = 96.16 °, γ = 94.66 °
Mn ×2 at 0.6220 0.1520 0.2924
Mn ×2 at 0.8009 0.3092 0.4832
Mn ×2 at 0.2656 0.2372 0.0097
Mn ×2 at 0.1613 0.6166 0.3060
Mn ×2 at 0.0652 0.5365 0.1054
Mn ×2 at 0.1719 0.1440 0.8123
Mn ×2 at 0.0439 0.0648 0.6052
Si ×2 at 0.4923 0.8233 0.4110
Si ×2 at 0.6780 0.5479 0.3101
Si ×2 at 0.5765 0.4607 0.1190
Si ×2 at 0.7803 0.1635 0.0299
Si ×2 at 0.3188 0.9201 0.1628
Si ×2 at 0.1203 0.2088 0.2515
Si ×2 at 0.2425 0.2883 0.4344
O ×2 at 0.5501 0.7368 0.5038
O ×2 at 0.4946 0.6567 0.3412
O ×2 at 0.5840 0.4421 0.2215
O ×2 at 0.6170 0.2630 0.0809
O ×2 at 0.3412 0.9020 0.0621
O ×2 at 0.2358 0.1169 0.1782
O ×2 at 0.2852 0.2211 0.3384
O ×2 at 0.7248 0.3831 0.3665
O ×2 at 0.3529 0.4829 0.0775
O ×2 at 0.8335 0.9818 0.0724
O ×2 at 0.5387 0.9289 0.2140
O ×2 at 0.0688 0.4015 0.2233
O ×2 at 0.1804 0.4871 0.4283
O ×2 at 0.2541 0.8478 0.4058
O ×2 at 0.9405 0.8299 0.5287
O ×2 at 0.9295 0.0804 0.2747
O ×2 at 0.8468 0.2297 0.8105
O ×2 at 0.9675 0.3067 0.0194
O ×2 at 0.7496 0.6152 0.1048
O ×2 at 0.8633 0.6970 0.3063
O ×2 at 0.6486 0.9877 0.3980
Volume 57.0 Å³ per formula unit, formation energy -1345 kJ/mol

### MnSiO4
Space group P1 (No. 1), 72 atoms in the conventional cell
Cell: a = 9.478 Å, b = 9.805 Å, c = 10.365 Å, α = 104.25 °, β = 114.36 °, γ = 99.42 °
Mn: neighbours 5 to 6 O at 1.73–2.28 Å, 0 to 1 Mn at 2.69 Å
Si: neighbours 4 to 5 O at 1.58–1.81 Å
O: neighbours 1 to 2 Si at 1.58–1.81 Å, 1 to 2 Mn at 1.73–2.28 Å
Volume 67.6 Å³ per formula unit, formation energy -1229 kJ/mol

### Mn3V2Si3O12
Space group P-1 (No. 2), 80 atoms in the conventional cell
Cell: a = 10.198 Å, b = 10.199 Å, c = 10.204 Å, α = 109.40 °, β = 109.50 °, γ = 109.48 °
Mn ×2 at 0.7497 0.3748 0.6249
Mn ×2 at 0.1260 0.3756 0.7518
Mn ×2 at 0.3741 0.1254 0.2493
Mn ×2 at 0.1246 0.7492 0.8746
Mn ×2 at 0.3768 0.2531 0.6266
Mn ×2 at 0.2495 0.1248 0.8748
V ×1 at 0.5000 0.0000 0.0000
V ×1 at 0.5000 0.5000 0.0000
V ×1 at 0.5000 0.0000 0.5000
V ×1 at 0.0000 0.5000 0.5000
V ×1 at 0.5000 0.5000 0.5000
V ×1 at 0.0000 0.5000 0.0000
V ×1 at 0.0000 0.0000 0.5000
V ×1 at 0.0000 0.0000 0.0000
Si ×2 at 0.7495 0.6243 0.8752
Si ×2 at 0.6241 0.2501 0.8760
Si ×2 at 0.3744 0.6237 0.7481
Si ×2 at 0.8751 0.7513 0.6265
Si ×2 at 0.1252 0.8738 0.2492
Si ×2 at 0.2495 0.8747 0.6249
O ×2 at 0.2927 0.3816 0.9847
O ×2 at 0.3073 0.2894 0.4115
O ×2 at 0.3818 0.8965 0.0883
O ×2 at 0.4847 0.1949 0.1068
O ×2 at 0.9115 0.3085 0.7919
O ×2 at 0.6049 0.4835 0.6935
O ×2 at 0.8960 0.5887 0.8818
O ×2 at 0.3769 0.4817 0.7878
O ×2 at 0.4829 0.2914 0.8801
O ×2 at 0.1225 0.9119 0.1049
O ×2 at 0.5882 0.2099 0.6946
O ×2 at 0.1923 0.5884 0.7063
O ×2 at 0.0157 0.8971 0.8089
O ×2 at 0.9115 0.6063 0.6232
O ×2 at 0.3075 0.0142 0.3953
O ×2 at 0.8956 0.3076 0.5162
O ×2 at 0.1944 0.6055 0.9820
O ×2 at 0.6052 0.1215 0.4119
O ×2 at 0.5885 0.3811 0.3974
O ×2 at 0.2097 0.1942 0.0884
O ×2 at 0.7099 0.0881 0.1930
O ×2 at 0.1186 0.2065 0.5135
O ×2 at 0.0168 0.1229 0.7115
O ×2 at 0.7917 0.9843 0.3797
Volume 204.3 Å³ per formula unit, formation energy -5258 kJ/mol

---

## Crystal structure

Mn2Si2O7
Space group Cmcm (No. 63), 44 atoms in the conventional cell
Cell: a = 5.249 Å, b = 8.157 Å, c = 12.191 Å
Mn ×4 at 0.5000 0.5000 0.5000
Mn ×4 at 0.5000 0.4724 0.7500
Si ×8 at 0.0000 0.3408 0.6313
O ×16 at 0.7448 0.4557 0.6354
O ×4 at 0.0000 0.2390 0.7500
O ×8 at 0.0000 0.7814 0.0320
Volume 130.5 Å³ per formula unit, formation energy -2725 kJ/mol

---

## Polymorphs of Mg3Mn2Si3O12 (±3 kcal/mol)

a) C2/c, 195.6 Å³ per formula unit, relative energy 0.0 kcal/mol
   Mg: 8 O at 2.16–2.57 Å
   Mn: 6 O at 1.87–2.13 Å
   Si: 4 O at 1.62–1.65 Å
   O: 1 Si at 1.62–1.65 Å, 1 Mn at 1.87–2.13 Å, 2 Mg at 2.16–2.57 Å
b) I4_1/acd, 195.6 Å³ per formula unit, relative energy 0.6 kcal/mol
   Mg: 8 O at 2.16–2.45 Å
   Mn: 6 O at 1.91–2.12 Å
   Si: 4 O at 1.63–1.65 Å
   O: 1 Si at 1.63–1.65 Å, 1 Mn at 1.91–2.12 Å, 2 Mg at 2.16–2.45 Å

---

## Crystal structures (±0.05 eV/atom)

LiMnSiO4
Space group P2_1/c (No. 14), 56 atoms in the conventional cell
Cell: a = 5.631 Å, b = 10.125 Å, c = 10.145 Å, β = 91.48 °
Li ×4 at 0.6094 0.1576 0.3150
Li ×4 at 0.8785 0.6167 0.0859
Mn ×4 at 0.6563 0.8733 0.0219
Mn ×4 at 0.8579 0.4145 0.2726
Si ×4 at 0.6226 0.8974 0.3339
Si ×4 at 0.8828 0.1493 0.0774
O ×4 at 0.6349 0.7997 0.4611
O ×4 at 0.6097 0.4957 0.1642
O ×4 at 0.5951 0.8131 0.1952
O ×4 at 0.6524 0.0524 0.0782
O ×4 at 0.8291 0.2586 0.1836
O ×4 at 0.8612 0.9889 0.3376
O ×4 at 0.8728 0.5685 0.3812
O ×4 at 0.9352 0.3012 0.4284
Volume 72.3 Å³ per formula unit, formation energy -2.564 eV/atom

BeH2
Space group Ibam (No. 72), 36 atoms in the conventional cell
Cell: a = 4.083 Å, b = 8.929 Å, c = 7.613 Å
Be ×4 at 0.5000 0.5000 0.2500
Be ×8 at 0.1225 0.1684 0.5000
H ×16 at 0.7251 0.4116 0.6517
H ×8 at 0.7231 0.6890 0.5000
Volume 23.1 Å³ per formula unit, formation energy -0.122 eV/atom